# Zr2TcQ, Q = Ru, Pd, Ag and Cd, space group Fm-3m (No. 225) (computed, ±1.2 kcal/mol per atom)

| compound | a (Å) | volume per formula unit (Å³) | Q–Zr distance (Å) | formation energy (kcal/mol) |
| --- | --- | --- | --- | --- |
| Zr2TcRu | 6.502 | 68.7 | 2.82 | -52 |
| Zr2TcPd | 6.570 | 70.9 | 2.85 | -51 |
| Zr2TcAg | 6.664 | 74.0 | 2.89 | -17 |
| Zr2TcCd | 6.750 | 76.9 | 2.92 | -18 |


# Crystal structures (±5 kJ/mol per atom)

### ZrTc2Al
Space group Imm2 (No. 44), 8 atoms in the conventional cell
Cell: a = 3.183 Å, b = 4.340 Å, c = 9.202 Å
Zr ×2 at 0.0000 0.5000 0.1351
Al ×2 at 0.5000 0.5000 0.8607
Tc ×2 at 0.0000 0.0000 0.8865
Tc ×2 at 0.5000 0.0000 0.1177
Volume 63.6 Å³ per formula unit, formation energy -142 kJ/mol

---

### NaLi2FeCPO7
Space group P-1 (No. 2), 26 atoms in the conventional cell
Cell: a = 4.980 Å, b = 6.466 Å, c = 8.529 Å, α = 88.88 °, β = 84.18 °, γ = 89.12 °
Na ×2 at 0.7285 0.5119 0.7383
Li ×2 at 0.2015 0.7775 0.9018
Li ×2 at 0.7300 0.9839 0.7231
Fe ×2 at 0.2139 0.2375 0.6631
P ×2 at 0.2735 0.7541 0.5917
C ×2 at 0.3283 0.2277 0.9549
O ×2 at 0.5925 0.7719 0.9073
O ×2 at 0.0782 0.2419 0.9318
O ×2 at 0.5024 0.2148 0.8322
O ×2 at 0.1424 0.9253 0.7000
O ×2 at 0.2140 0.5527 0.6880
O ×2 at 0.5816 0.7846 0.5667
O ×2 at 0.8412 0.2455 0.5666
Volume 136.6 Å³ per formula unit, formation energy -2776 kJ/mol

---

### K2EuTa5O15
Space group P-42_1m (No. 113), 46 atoms in the conventional cell
Cell: a = 12.509 Å, c = 3.903 Å
K ×4 at 0.6698 0.8302 0.0067
Eu ×2 at 0.5000 0.5000 0.0000
Ta ×8 at 0.5765 0.2870 0.4982
Ta ×2 at 0.5000 0.0000 0.5323
O ×8 at 0.5024 0.8423 0.4996
O ×8 at 0.1907 0.9234 0.9993
O ×4 at 0.7827 0.7173 0.5012
O ×8 at 0.3687 0.5604 0.5004
O ×2 at 0.0000 0.5000 0.9928
Volume 305.3 Å³ per formula unit, formation energy -6889 kJ/mol

---

### CeHg3
Space group P6_3/mmc (No. 194), 8 atoms in the conventional cell
Cell: a = 6.726 Å, c = 4.946 Å
Ce ×2 at 0.3333 0.6667 0.7500
Hg ×6 at 0.1596 0.3192 0.2500
Volume 96.9 Å³ per formula unit, formation energy -213 kJ/mol

---

### Ag3Co2SbO6
Space group P3_112 (No. 151), 36 atoms in the conventional cell
Cell: a = 5.366 Å, c = 18.604 Å
Co ×3 at 0.4461 0.5539 0.3333
Co ×3 at 0.1128 0.8872 0.3333
Ag ×3 at 0.7793 0.8896 0.5000
Ag ×3 at 0.4547 0.2274 0.5000
Ag ×3 at 0.1038 0.5519 0.5000
Sb ×3 at 0.7794 0.2206 0.3333
O ×6 at 0.0958 0.2205 0.2779
O ×6 at 0.7801 0.5383 0.2781
O ×6 at 0.4627 0.9031 0.2780
Volume 154.6 Å³ per formula unit, formation energy -1216 kJ/mol

---

### Mg14MoZn
Space group Amm2 (No. 38), 32 atoms in the conventional cell
Cell: a = 9.995 Å, b = 6.215 Å, c = 10.777 Å
Mg ×2 at 0.0000 0.5000 0.6652
Mg ×2 at 0.0000 0.0000 0.6655
Mg ×4 at 0.5000 0.7483 0.4131
Mg ×4 at 0.0000 0.7483 0.4178
Mg ×8 at 0.2667 0.7540 0.5874
Mg ×4 at 0.2520 0.0000 0.3321
Mg ×4 at 0.2575 0.5000 0.3279
Zn ×2 at 0.5000 0.5000 0.6674
Mo ×2 at 0.5000 0.0000 0.6677
Volume 334.7 Å³ per formula unit, formation energy 165 kJ/mol

---

### LuVO4
Space group I4_1/a (No. 88), 24 atoms in the conventional cell, origin choice 2
Cell: a = 4.961 Å, c = 10.976 Å
Lu ×4 at 0.0000 0.7500 0.3750
V ×4 at 0.5000 0.2500 0.3750
O ×16 at 0.2431 0.1007 0.4565
Volume 67.5 Å³ per formula unit, formation energy -1835 kJ/mol
Same arrangement of atoms: BaMoO4, BiVO4, YbPO4, SmVO4

---

### Na3HfSi2GePO12
Space group P1 (No. 1), 120 atoms in the conventional cell
Cell: a = 8.744 Å, b = 8.759 Å, c = 21.831 Å, α = 89.73 °, β = 89.73 °, γ = 60.10 °
Na: neighbours 6 to 8 O at 2.25–3.05 Å
Hf: neighbours 6 O at 1.95–2.21 Å
Si: neighbours 4 O at 1.60–1.67 Å
Ge: neighbours 6 O at 1.78–2.14 Å
P: neighbours 4 O at 1.51–1.55 Å
O: neighbours 0 to 1 P at 1.51–1.55 Å, 0 to 1 Ge at 1.78–2.14 Å, 1 to 3 Na at 2.25–3.05 Å, 0 to 1 Si at 1.60–1.67 Å, 0 to 1 Hf at 1.95–2.21 Å
Volume 241.6 Å³ per formula unit, formation energy -5380 kJ/mol


# Zr2TcT, T = Ni, Pd and Pt, space group Fm-3m (No. 225)

compound: Zr2TcNi, Zr2TcPd, Zr2TcPt
a (Å): 6.469, 6.570, 6.571
T–Zr distance (Å): 2.80, 2.85, 2.85
formation energy from the elements (kJ/mol): -160, -215, -273